## Crystal structure (computed, ±0.7 kcal/mol per atom)

Sm2AlNO3
Space group I4mm (No. 107), 14 atoms in the conventional cell
Cell: a = 3.653 Å, c = 12.280 Å
Sm ×2 at 0.0000 0.0000 0.4808; neighbours 5 O at 2.31–2.60 Å, 4 N at 2.60 Å
Sm ×2 at 0.0000 0.0000 0.1913; neighbours 1 N at 2.29 Å, 8 O at 2.50–2.60 Å
Al ×2 at 0.5000 0.5000 0.3414; neighbours 5 O at 1.83–2.12 Å, 1 N at 2.01 Å
N ×2 at 0.0000 0.0000 0.0051; neighbours 1 Al at 2.01 Å, 5 Sm at 2.29–2.60 Å
O ×4 at 0.5000 0.0000 0.3301; neighbours 2 Al at 1.83 Å, 4 Sm at 2.50–2.60 Å
O ×2 at 0.5000 0.5000 0.1687; neighbours 1 Al at 2.12 Å, 5 Sm at 2.31–2.60 Å
Volume 81.9 Å³ per formula unit, formation energy -504 kcal/mol
Same arrangement of atoms: Pr2AlNO3, Ba2ScO3F, Nd2AlNO3, Eu2AlNO3

* * *

## Crystal structures (±5 kJ/mol per atom)

Pb3Al2N4
Space group C2/c (No. 15), 36 atoms in the conventional cell
Cell: a = 13.613 Å, b = 8.711 Å, c = 5.600 Å, β = 104.01 °
Al ×8 at 0.2605 0.6033 0.5791; neighbours 4 N at 1.84–1.96 Å
Pb ×8 at 0.8739 0.2517 0.1262; neighbours 3 N at 2.29–2.31 Å
Pb ×4 at 0.0000 0.3695 0.7500; neighbours 2 N at 2.33 Å
N ×8 at 0.8532 0.2532 0.5200; neighbours 2 Al at 1.90–1.96 Å, 2 Pb at 2.29–2.33 Å
N ×8 at 0.2595 0.5787 0.9120; neighbours 2 Al at 1.84–1.88 Å, 2 Pb at 2.29–2.31 Å
Volume 161.1 Å³ per formula unit, formation energy -182 kJ/mol

---

Pb3AlN3
Space group P6_3/m (No. 176), 14 atoms in the conventional cell
Cell: a = 10.185 Å, c = 3.536 Å
Al ×2 at 0.6667 0.3333 0.7500; neighbours 3 N at 1.80 Å
Pb ×6 at 0.9760 0.6349 0.2500; neighbours 3 N at 2.30–2.32 Å
N ×6 at 0.8672 0.4670 0.7500; neighbours 1 Al at 1.80 Å, 3 Pb at 2.30–2.32 Å
Volume 158.9 Å³ per formula unit, formation energy 99 kJ/mol